# Relaxed crystal structures (calculated, ±1.5 kcal/mol per atom)

Ga3P
Space group Fmm2 (No. 42), 16 atoms in the conventional cell
Cell: a = 5.018 Å, b = 10.178 Å, c = 5.611 Å
Ga ×8 at 0.5000 0.7136 0.6648; neighbours 1 P at 2.45 Å, 6 Ga at 2.62–3.01 Å
Ga ×4 at 0.5000 0.0000 0.7997; neighbours 3 P at 2.43–2.54 Å, 4 Ga at 2.99–3.01 Å
P ×4 at 0.5000 0.5000 0.8663; neighbours 5 Ga at 2.43–2.54 Å
Volume 71.6 Å³ per formula unit, formation energy -3 kcal/mol

GaP
Space group P4/mmm (No. 123), 2 atoms in the conventional cell
Cell: a = 2.552 Å, c = 5.143 Å
Ga ×1 at 0.0000 0.0000 0.5000; neighbours 4 Ga at 2.55 Å, 2 P at 2.57 Å
P ×1 at 0.0000 0.0000 0.0000; neighbours 4 P at 2.55 Å, 2 Ga at 2.57 Å
Volume 33.5 Å³ per formula unit, formation energy 8 kcal/mol
Same arrangement of atoms: CdTe, InSb, SnSb

GaPS4
Space group P2_1/c (No. 14), 24 atoms in the conventional cell
Cell: a = 8.226 Å, b = 7.776 Å, c = 11.797 Å, β = 133.37 °
Ga ×4 at 0.6233 0.5353 0.3874; neighbours 4 S at 2.27–2.30 Å
P ×4 at 0.6412 0.7432 0.6504; neighbours 4 S at 2.05 Å
S ×4 at 0.2477 0.4783 0.2215; neighbours 1 P at 2.05 Å, 1 Ga at 2.30 Å
S ×4 at 0.6999 0.2664 0.4943; neighbours 1 P at 2.05 Å, 1 Ga at 2.29 Å
S ×4 at 0.7487 0.7743 0.5380; neighbours 1 P at 2.05 Å, 1 Ga at 2.27 Å
S ×4 at 0.7764 0.9624 0.7837; neighbours 1 P at 2.05 Å, 1 Ga at 2.28 Å
Volume 137.1 Å³ per formula unit, formation energy -75 kcal/mol

Sr3Ga2P4
Space group C2/c (No. 15), 36 atoms in the conventional cell
Cell: a = 13.119 Å, b = 10.179 Å, c = 6.599 Å, β = 90.10 °
Sr ×8 at 0.3773 0.6286 0.4620; neighbours 6 P at 2.98–3.43 Å, 3 Ga at 3.42–3.77 Å, 6 Sr at 3.72–4.27 Å
Sr ×4 at 0.5000 0.9000 0.7500; neighbours 6 P at 2.97–3.14 Å, 4 Ga at 3.47–3.66 Å, 4 Sr at 3.72–3.88 Å
Ga ×8 at 0.7037 0.1207 0.9171; neighbours 4 P at 2.38–2.46 Å, 5 Sr at 3.42–3.77 Å
P ×8 at 0.3820 0.6757 0.9762; neighbours 2 Ga at 2.44–2.46 Å, 5 Sr at 3.10–3.43 Å
P ×8 at 0.6575 0.0830 0.5733; neighbours 2 Ga at 2.38–2.39 Å, 4 Sr at 2.97–3.02 Å
Volume 220.3 Å³ per formula unit, formation energy -213 kcal/mol

PaGa3
Space group Pm-3m (No. 221), 4 atoms in the conventional cell
Cell: a = 4.261 Å
Pa ×1 at 0.5000 0.5000 0.5000; neighbours 12 Ga at 3.01 Å, 6 Pa at 4.26 Å
Ga ×3 at 0.0000 0.5000 0.0000; neighbours 4 Pa at 3.01 Å, 8 Ga at 3.01 Å
Volume 77.4 Å³ per formula unit, formation energy -48 kcal/mol
Same arrangement of atoms: UIr3, SrSn3, YSn3, NdEr3

PaPt2Ga
Space group Fm-3m (No. 225), 16 atoms in the conventional cell
Cell: a = 6.668 Å
Pa ×4 at 0.0000 0.0000 0.0000; neighbours 8 Pt at 2.89 Å, 6 Ga at 3.33 Å, 12 Pa at 4.72 Å
Ga ×4 at 0.0000 0.0000 0.5000; neighbours 8 Pt at 2.89 Å, 6 Pa at 3.33 Å
Pt ×8 at 0.7500 0.2500 0.2500; neighbours 4 Ga at 2.89 Å, 4 Pa at 2.89 Å, 6 Pt at 3.33 Å
Volume 74.1 Å³ per formula unit, formation energy -72 kcal/mol
Same arrangement of atoms: CaThRh2, TbPd2Sn

PaTc2Ga
Space group Fm-3m (No. 225), 16 atoms in the conventional cell
Cell: a = 6.470 Å
Pa ×4 at 0.5000 0.5000 0.0000; neighbours 8 Tc at 2.80 Å, 6 Ga at 3.23 Å, 12 Pa at 4.57 Å
Ga ×4 at 0.0000 0.5000 0.0000; neighbours 8 Tc at 2.80 Å, 6 Pa at 3.23 Å
Tc ×8 at 0.2500 0.2500 0.2500; neighbours 4 Ga at 2.80 Å, 4 Pa at 2.80 Å, 6 Tc at 3.23 Å
Volume 67.7 Å³ per formula unit, formation energy -29 kcal/mol
Same arrangement of atoms: HoScRu2, YbNdRh2, YbScRh2, MgNdAg2

GaPb3
Space group I4/mmm (No. 139), 8 atoms in the conventional cell
Cell: a = 4.798 Å, c = 9.515 Å
Ga ×2 at 0.0000 0.0000 0.0000
Pb ×4 at 0.0000 0.5000 0.2500; neighbours 8 Pb at 3.38 Å
Pb ×2 at 0.5000 0.5000 0.0000; neighbours 8 Pb at 3.38 Å
Volume 109.5 Å³ per formula unit, formation energy 6 kcal/mol